Relaxed crystal structure (calculated, from a machine-learned potential, ±0.7 kcal/mol per atom)

### AgVSeO5
Space group Pca2_1 (No. 29), 32 atoms in the conventional cell
Cell: a = 20.109 Å, b = 4.101 Å, c = 5.213 Å
V ×4; neighbours 6 O at 1.60–2.50 Å
Ag ×4; neighbours 5 O at 2.29–2.63 Å
Se ×4; neighbours 3 O at 1.67–1.73 Å
O ×4; neighbours 1 Se at 1.73 Å, 1 V at 1.94 Å, 1 Ag at 2.56 Å
O ×4; neighbours 1 Se at 1.71 Å, 1 V at 2.02 Å, 1 Ag at 2.44 Å
O ×4; neighbours 1 Se at 1.67 Å, 3 Ag at 2.29–2.63 Å
O ×4; neighbours 2 V at 1.60–2.50 Å
O ×4; neighbours 2 V at 1.71–1.91 Å
Volume 107.5 Å³ per formula unit, formation energy -265 kcal/mol